# Crystal structures (calculated, ±0.05 eV per atom)

### ErRu4B4
Space group I4_1/acd (No. 142), 72 atoms in the conventional cell, origin choice 2
Cell: a = 7.401 Å, c = 14.968 Å
Er ×8 at 0.0000 0.2500 0.1250
B ×32 at 0.8325 0.3899 0.9564
Ru ×32 at 0.8846 0.6005 0.0633
Volume 102.5 Å³ per formula unit, formation energy -4.23 eV per formula unit

---

### Er2RuB6
Space group Pbam (No. 55), 36 atoms in the conventional cell
Cell: a = 9.053 Å, b = 11.402 Å, c = 3.605 Å
Er ×4 at 0.8215 0.4141 0.0000
Er ×4 at 0.4432 0.3724 0.0000
B ×4 at 0.0536 0.4334 0.5000
B ×4 at 0.2483 0.4199 0.5000
B ×4 at 0.2912 0.2656 0.5000
B ×4 at 0.1310 0.1850 0.5000
B ×4 at 0.4822 0.2125 0.5000
B ×4 at 0.1062 0.0294 0.5000
Ru ×4 at 0.1379 0.3209 0.0000
Volume 93.0 Å³ per formula unit, formation energy -6.84 eV per formula unit

---

### ErRuB4
Space group Pbam (No. 55), 24 atoms in the conventional cell
Cell: a = 5.910 Å, b = 11.430 Å, c = 3.511 Å
Er ×4 at 0.6291 0.3502 0.0000
B ×4 at 0.7899 0.1857 0.5000
B ×4 at 0.8644 0.0301 0.5000
B ×4 at 0.8873 0.4529 0.5000
B ×4 at 0.9758 0.3077 0.5000
Ru ×4 at 0.6401 0.0925 0.0000
Volume 59.3 Å³ per formula unit, formation energy -4.10 eV per formula unit

---

### ErRu3B2
Space group P6/mmm (No. 191), 6 atoms in the conventional cell
Cell: a = 5.445 Å, c = 3.009 Å
Er ×1 at 0.0000 0.0000 0.0000
B ×2 at 0.3333 0.6667 0.0000
Ru ×3 at 0.5000 0.0000 0.5000
Volume 77.3 Å³ per formula unit, formation energy -2.64 eV per formula unit

---

### Er9B5S21
Space group R3 (No. 146), 210 atoms in the conventional cell
Cell: a = 16.344 Å, c = 17.170 Å
Er ×9 at 0.7930 0.8185 0.7429
Er ×9 at 0.8040 0.8420 0.3927
Er ×9 at 0.4568 0.1576 0.3887
Er ×9 at 0.5265 0.8293 0.5605
Er ×9 at 0.2091 0.1768 0.5549
Er ×9 at 0.2121 0.1746 0.2416
B ×9 at 0.9998 0.6589 0.4232
B ×9 at 0.3270 0.0048 0.5900
B ×3 at 0.0000 0.0000 0.0338
B ×3 at 0.0000 0.0000 0.7141
B ×3 at 0.0000 0.0000 0.2136
B ×3 at 0.0000 0.0000 0.5334
S ×9 at 0.0110 0.6740 0.6443
S ×9 at 0.3250 0.0060 0.4777
S ×9 at 0.9726 0.8527 0.3862
S ×9 at 0.6473 0.2136 0.3765
S ×9 at 0.9848 0.8814 0.7157
S ×9 at 0.3553 0.8111 0.5540
S ×9 at 0.0187 0.1196 0.5425
S ×9 at 0.0211 0.1209 0.2152
S ×9 at 0.1018 0.7784 0.4650
S ×9 at 0.7557 0.1195 0.4677
S ×9 at 0.4386 0.4569 0.4690
S ×9 at 0.2284 0.8873 0.6348
S ×9 at 0.8946 0.2063 0.6348
S ×9 at 0.9141 0.2197 0.2990
Volume 662.0 Å³ per formula unit, formation energy -60.37 eV per formula unit

---

### Er5BSi3
Space group P6_3/mcm (No. 193), 18 atoms in the conventional cell
Cell: a = 8.382 Å, c = 6.201 Å
Er ×6 at 0.0000 0.7591 0.7500
Er ×4 at 0.6667 0.3333 0.5000
Si ×6 at 0.0000 0.4000 0.7500
B ×2 at 0.0000 0.0000 0.5000
Volume 188.6 Å³ per formula unit, formation energy -5.75 eV per formula unit

---

### ErVB4
Space group Pbam (No. 55), 24 atoms in the conventional cell
Cell: a = 5.955 Å, b = 11.531 Å, c = 3.412 Å
Er ×4 at 0.6249 0.3487 0.5000
V ×4 at 0.6283 0.0833 0.5000
B ×4 at 0.7879 0.1860 0.0000
B ×4 at 0.8655 0.0324 0.0000
B ×4 at 0.5226 0.8070 0.0000
B ×4 at 0.6152 0.9523 0.0000
Volume 58.6 Å³ per formula unit, formation energy -4.63 eV per formula unit

---

### ErWB4
Space group Pbam (No. 55), 24 atoms in the conventional cell
Cell: a = 5.993 Å, b = 11.581 Å, c = 3.575 Å
Er ×4 at 0.6273 0.3504 0.5000
B ×4 at 0.7885 0.1865 0.0000
B ×4 at 0.8671 0.0318 0.0000
B ×4 at 0.8847 0.4520 0.0000
B ×4 at 0.9765 0.3060 0.0000
W ×4 at 0.6308 0.0846 0.5000
Volume 62.0 Å³ per formula unit, formation energy -3.82 eV per formula unit